# Relaxed crystal structures (calculated, ±0.7 kcal/mol per atom)

### NaYP2O7
Space group P2_1 (No. 4), 22 atoms in the conventional cell
Cell: a = 7.056 Å, b = 5.299 Å, c = 8.630 Å, β = 111.03 °
Na ×2 at 0.1669 0.5116 0.5545; neighbours 6 O at 2.31–2.66 Å
Y ×2 at 0.7944 0.5069 0.7483; neighbours 6 O at 2.18–2.28 Å
P ×2 at 0.1268 0.9837 0.8139; neighbours 4 O at 1.50–1.60 Å
P ×2 at 0.4514 0.0326 0.6904; neighbours 4 O at 1.51–1.60 Å
O ×2 at 0.0371 0.2326 0.7339; neighbours 1 P at 1.52 Å, 1 Y at 2.28 Å, 2 Na at 2.54–2.66 Å
O ×2 at 0.6444 0.8812 0.7354; neighbours 1 P at 1.51 Å, 1 Y at 2.23 Å
O ×2 at 0.0225 0.7671 0.6992; neighbours 1 P at 1.52 Å, 1 Y at 2.27 Å, 2 Na at 2.31–2.48 Å
O ×2 at 0.3608 0.9775 0.8331; neighbours 2 P at 1.60 Å
O ×2 at 0.5101 0.8146 0.3084; neighbours 1 P at 1.52 Å, 1 Y at 2.27 Å, 1 Na at 2.40 Å
O ×2 at 0.7109 0.4482 0.4706; neighbours 1 P at 1.52 Å, 1 Y at 2.27 Å, 1 Na at 2.50 Å
O ×2 at 0.8744 0.4463 0.0141; neighbours 1 P at 1.50 Å, 1 Y at 2.18 Å
Volume 150.6 Å³ per formula unit, formation energy -762 kcal/mol

### Na3Y2P3O12
Space group Cc (No. 9), 80 atoms in the conventional cell
Cell: a = 15.855 Å, b = 9.178 Å, c = 9.143 Å, β = 124.62 °
Na ×4 at 0.2515 0.7192 0.5043; neighbours 6 O at 2.39–2.73 Å
Na ×4 at 0.9912 0.3897 0.7475; neighbours 7 O at 2.36–2.96 Å
Na ×4 at 0.6846 0.5711 0.6041; neighbours 8 O at 2.34–2.93 Å
Y ×4 at 0.9017 0.2410 0.3500; neighbours 6 O at 2.15–2.28 Å
Y ×4 at 0.0977 0.2459 0.1464; neighbours 6 O at 2.17–2.29 Å
P ×4 at 0.0108 0.0576 0.7409; neighbours 4 O at 1.53 Å
P ×4 at 0.1415 0.6033 0.0604; neighbours 4 O at 1.53 Å
P ×4 at 0.8467 0.5984 0.4373; neighbours 4 O at 1.53 Å
O ×4 at 0.8380 0.4313 0.4195; neighbours 1 P at 1.54 Å, 1 Y at 2.28 Å, 3 Na at 2.50–2.73 Å
O ×4 at 0.1502 0.4373 0.0562; neighbours 1 P at 1.53 Å, 1 Y at 2.29 Å, 2 Na at 2.39–2.54 Å
O ×4 at 0.5716 0.4902 0.6747; neighbours 1 P at 1.53 Å, 1 Y at 2.25 Å, 1 Na at 2.34 Å
O ×4 at 0.9706 0.9328 0.7955; neighbours 1 P at 1.53 Å, 1 Y at 2.15 Å, 1 Na at 2.93 Å
O ×4 at 0.2376 0.6712 0.2230; neighbours 1 P at 1.53 Å, 1 Y at 2.26 Å, 2 Na at 2.49–2.54 Å
O ×4 at 0.7570 0.6653 0.2644; neighbours 1 P at 1.53 Å, 1 Y at 2.23 Å, 2 Na at 2.50–2.56 Å
O ×4 at 0.1239 0.6672 0.8896; neighbours 1 P at 1.54 Å, 1 Y at 2.17 Å, 1 Na at 2.90 Å
O ×4 at 0.8453 0.6369 0.5995; neighbours 1 P at 1.54 Å, 1 Y at 2.23 Å, 2 Na at 2.64–2.96 Å
O ×4 at 0.0486 0.6455 0.0624; neighbours 1 P at 1.53 Å, 1 Y at 2.27 Å, 1 Na at 2.36 Å
O ×4 at 0.9462 0.6515 0.4643; neighbours 1 P at 1.53 Å, 1 Y at 2.21 Å, 1 Na at 2.49 Å
O ×4 at 0.9214 0.1517 0.5982; neighbours 1 P at 1.53 Å, 1 Y at 2.26 Å, 2 Na at 2.40–2.48 Å
O ×4 at 0.0841 0.1547 0.9020; neighbours 1 P at 1.54 Å, 1 Y at 2.28 Å, 3 Na at 2.54–2.63 Å
Volume 273.7 Å³ per formula unit, formation energy -1400 kcal/mol

### Na7Y2P7O24
Space group P2/c (No. 13), 80 atoms in the conventional cell
Cell: a = 16.072 Å, b = 5.365 Å, c = 12.233 Å, β = 97.57 °
Na ×4 at 0.0933 0.8524 0.9641; neighbours 5 O at 2.26–2.78 Å
Na ×4 at 0.3642 0.8359 0.1097; neighbours 6 O at 2.35–2.81 Å
Na ×4 at 0.5628 0.2967 0.5142; neighbours 6 O at 2.28–2.80 Å
Na ×2 at 0.0000 0.2805 0.7500; neighbours 6 O at 2.36–2.59 Å
Y ×4 at 0.7743 0.3483 0.6857; neighbours 7 O at 2.17–2.45 Å
P ×4 at 0.6301 0.8655 0.6574; neighbours 4 O at 1.50–1.63 Å
P ×4 at 0.8897 0.8435 0.8029; neighbours 4 O at 1.50–1.63 Å
P ×2 at 0.5000 0.4227 0.2500; neighbours 4 O at 1.49–1.60 Å
P ×4 at 0.2228 0.3707 0.0562; neighbours 4 O at 1.51–1.61 Å
O ×4 at 0.9646 0.0577 0.3760; neighbours 1 P at 1.50 Å, 3 Na at 2.26–2.53 Å
O ×4 at 0.1872 0.1446 0.1230; neighbours 2 P at 1.61–1.63 Å, 1 Na at 2.78 Å
O ×4 at 0.1368 0.9778 0.2926; neighbours 1 P at 1.53 Å, 1 Y at 2.25 Å, 2 Na at 2.47–2.59 Å
O ×4 at 0.5151 0.4394 0.8562; neighbours 1 P at 1.49 Å, 3 Na at 2.28–2.44 Å
O ×4 at 0.2982 0.3122 0.3485; neighbours 1 P at 1.50 Å, 1 Y at 2.17 Å
O ×4 at 0.4280 0.8763 0.9486; neighbours 1 P at 1.50 Å, 3 Na at 2.30–2.40 Å
O ×4 at 0.8936 0.5759 0.7643; neighbours 1 P at 1.51 Å, 1 Na at 2.36 Å, 1 Y at 2.37 Å
O ×4 at 0.8459 0.4510 0.5350; neighbours 1 P at 1.52 Å, 1 Y at 2.36 Å, 1 Na at 2.36 Å
O ×4 at 0.6597 0.1165 0.7049; neighbours 1 P at 1.52 Å, 1 Y at 2.26 Å, 2 Na at 2.36–2.80 Å
O ×4 at 0.7497 0.5780 0.3637; neighbours 1 P at 1.51 Å, 1 Y at 2.30 Å, 1 Na at 2.35 Å
O ×4 at 0.5775 0.2358 0.2533; neighbours 2 P at 1.60–1.63 Å, 1 Na at 2.81 Å
O ×4 at 0.7078 0.7493 0.9985; neighbours 1 P at 1.52 Å, 2 Na at 2.38–2.76 Å, 1 Y at 2.45 Å
Volume 522.8 Å³ per formula unit, formation energy -2583 kcal/mol

* * *

# Relaxed crystal structure (±3 kJ/mol per atom)

### Na5Y3ZrP6O24
Space group P1 (No. 1), 117 atoms in the conventional cell
Cell: a = 9.039 Å, b = 9.088 Å, c = 22.386 Å, α = 90.36 °, β = 90.10 °, γ = 119.64 °
Na: neighbours 5 to 8 O at 2.24–3.03 Å
Y: neighbours 6 to 7 O at 2.15–2.67 Å
Zr: neighbours 6 O at 2.05–2.13 Å
P: neighbours 4 O at 1.51–1.57 Å
O: neighbours 1 P at 1.51–1.57 Å, 0 to 2 Y at 2.15–2.67 Å, 0 to 3 Na at 2.24–3.03 Å, 0 to 1 Zr at 2.05–2.13 Å
Volume 532.8 Å³ per formula unit, formation energy -11408 kJ/mol